Crystal structures (calculated, ±1.2 kcal/mol per atom)

Na3AlGe3P6O24
Space group P1 (No. 1), 111 atoms in the conventional cell
Cell: a = 8.260 Å, b = 8.271 Å, c = 21.236 Å, α = 89.86 °, β = 89.98 °, γ = 60.09 °
Na: neighbours 6 to 8 O at 2.22–3.01 Å
Al: neighbours 6 O at 1.80–1.95 Å
Ge: neighbours 6 O at 1.82–1.91 Å
P: neighbours 4 O at 1.49–1.56 Å
O: neighbours 1 P at 1.49–1.56 Å, 0 to 1 Al at 1.80–1.95 Å, 0 to 2 Na at 2.22–3.01 Å, 0 to 1 Ge at 1.82–1.91 Å
Volume 419.2 Å³ per formula unit, formation energy -2119 kcal/mol

---

Y2CuHg
Space group Amm2 (No. 38), 8 atoms in the conventional cell
Cell: a = 3.586 Å, b = 7.149 Å, c = 7.149 Å
Y ×4 at 0.5000 0.7503 0.3746; neighbours 4 Cu at 3.08–3.12 Å, 4 Hg at 3.09–3.11 Å, 6 Y at 3.57–3.59 Å
Cu ×2 at 0.0000 0.0000 0.1201; neighbours 8 Y at 3.08–3.12 Å
Hg ×2 at 0.0000 0.0000 0.6277; neighbours 8 Y at 3.09–3.11 Å
Volume 91.7 Å³ per formula unit, formation energy -39 kcal/mol

---

Na5Zn2Ta2SiP5O24
Space group P1 (No. 1), 117 atoms in the conventional cell
Cell: a = 8.756 Å, b = 8.803 Å, c = 21.914 Å, α = 90.57 °, β = 90.17 °, γ = 119.74 °
Na: neighbours 6 to 8 O at 2.19–3.03 Å
Ta: neighbours 6 O at 1.89–2.12 Å
Zn: neighbours 5 to 6 O at 1.91–2.32 Å
Si: neighbours 4 O at 1.56–1.69 Å
P: neighbours 4 O at 1.47–1.61 Å
O: neighbours 0 to 1 P at 1.47–1.61 Å, 0 to 1 Ta at 1.89–2.12 Å, 0 to 1 Zn at 1.91–2.32 Å, 0 to 3 Na at 2.19–3.03 Å, 0 to 1 Si at 1.56–1.69 Å
Volume 488.8 Å³ per formula unit, formation energy -2339 kcal/mol

---

Ba2MgCuTeO6
Space group P-1 (No. 2), 11 atoms in the conventional cell
Cell: a = 5.478 Å, b = 6.210 Å, c = 6.309 Å, α = 112.46 °, β = 104.68 °, γ = 101.63 °
Ba ×2 at 0.3290 0.5999 0.7619; neighbours 7 O at 2.57–3.51 Å
Mg ×1 at 0.0000 0.0000 0.5000; neighbours 6 O at 2.08–2.22 Å
Cu ×1 at 0.0000 0.0000 0.0000; neighbours 2 O at 1.86 Å
Te ×1 at 0.5000 0.0000 0.5000; neighbours 6 O at 2.03–2.12 Å
O ×2 at 0.3781 0.1777 0.7770; neighbours 1 Te at 2.03 Å, 1 Mg at 2.08 Å, 3 Ba at 2.57–3.51 Å
O ×2 at 0.8379 0.2814 0.6010; neighbours 1 Te at 2.03 Å, 1 Mg at 2.08 Å, 2 Ba at 2.67 Å
O ×2 at 0.7548 0.8569 0.6796; neighbours 1 Cu at 1.86 Å, 1 Te at 2.12 Å, 1 Mg at 2.22 Å, 2 Ba at 2.83–2.97 Å
Volume 180.8 Å³ per formula unit, formation energy -512 kcal/mol

---

Li4Mn5Ti4O18
Space group Pbam (No. 55), 62 atoms in the conventional cell
Cell: a = 9.041 Å, b = 25.192 Å, c = 2.856 Å
Li ×4 at 0.6975 0.9896 0.0000; neighbours 5 O at 2.06–2.23 Å
Li ×4 at 0.6758 0.1850 0.0000; neighbours 4 O at 2.11–2.16 Å
Ti ×4 at 0.4788 0.0988 0.0000; neighbours 6 O at 1.88–2.04 Å, 2 Ti at 2.86 Å
Ti ×4 at 0.6782 0.8106 0.5000; neighbours 6 O at 1.90–2.06 Å, 2 Ti at 2.86 Å
Mn ×2 at 0.5000 0.5000 0.0000; neighbours 6 O at 1.91–1.93 Å
Mn ×4 at 0.4788 0.3102 0.0000; neighbours 5 O at 1.92–2.11 Å
Mn ×4 at 0.6700 0.5835 0.5000; neighbours 6 O at 1.92–2.20 Å
O ×4 at 0.4699 0.4241 0.0000; neighbours 3 Mn at 1.92 Å
O ×4 at 0.5748 0.9460 0.5000; neighbours 2 Ti at 1.88 Å, 2 Li at 2.12 Å
O ×4 at 0.5272 0.1537 0.5000; neighbours 3 Ti at 2.04–2.06 Å, 2 Li at 2.11 Å
O ×4 at 0.6509 0.6677 0.5000; neighbours 3 Mn at 1.93–2.13 Å, 2 Li at 2.16 Å
O ×4 at 0.6278 0.7644 0.0000; neighbours 2 Ti at 1.90 Å, 1 Mn at 2.11 Å
O ×4 at 0.6401 0.4969 0.5000; neighbours 3 Mn at 1.91–2.20 Å, 2 Li at 2.06 Å
O ×4 at 0.6126 0.2936 0.5000; neighbours 2 Mn at 1.92 Å, 1 Ti at 1.94 Å
O ×4 at 0.7068 0.8624 0.0000; neighbours 3 Ti at 1.94 Å
O ×4 at 0.6869 0.0779 0.0000; neighbours 2 Mn at 1.93 Å, 1 Ti at 1.95 Å, 1 Li at 2.23 Å
Volume 325.2 Å³ per formula unit, formation energy -1811 kcal/mol

---

Rb3Ge2Br7
Space group P2_1/c (No. 14), 48 atoms in the conventional cell
Cell: a = 9.916 Å, b = 12.595 Å, c = 13.032 Å, β = 101.17 °
Rb ×4 at 0.0499 0.8222 0.4662; neighbours 9 Br at 3.41–3.64 Å
Rb ×4 at 0.3868 0.6932 0.3119; neighbours 8 Br at 3.33–3.64 Å
Rb ×4 at 0.7215 0.8161 0.1388; neighbours 8 Br at 3.34–3.64 Å
Ge ×4 at 0.6388 0.9570 0.4281; neighbours 3 Br at 2.51–2.67 Å
Ge ×4 at 0.1764 0.9922 0.1457; neighbours 3 Br at 2.54–2.60 Å
Br ×4 at 0.1615 0.5585 0.4555; neighbours 1 Ge at 2.54 Å, 3 Rb at 3.51–3.60 Å
Br ×4 at 0.7245 0.7730 0.8864; neighbours 4 Rb at 3.33–3.41 Å
Br ×4 at 0.0842 0.6887 0.6997; neighbours 1 Ge at 2.60 Å, 4 Rb at 3.41–3.56 Å
Br ×4 at 0.8219 0.0062 0.3271; neighbours 1 Ge at 2.52 Å, 4 Rb at 3.41–3.50 Å
Br ×4 at 0.1985 0.0551 0.3989; neighbours 1 Ge at 2.51 Å, 3 Rb at 3.44–3.64 Å
Br ×4 at 0.5902 0.1634 0.4526; neighbours 1 Ge at 2.67 Å, 4 Rb at 3.52–3.64 Å
Br ×4 at 0.4292 0.5564 0.6939; neighbours 1 Ge at 2.54 Å, 3 Rb at 3.51–3.64 Å
Volume 399.2 Å³ per formula unit, formation energy -371 kcal/mol